## Crystal structures of CuErW2O8 (calculated, ±1.9 kcal/mol)

1) P2/c, 143.7 Å³ per formula unit, relative energy 0.0 kcal/mol
   Er: 8 O at 2.20–2.82 Å
   Cu: 4 O at 2.07–2.14 Å
   W: 6 O at 1.78–2.24 Å
   O: 1 W at 1.78 Å, 1 Cu at 2.07 Å, 1 Er at 2.36 Å
   O: 2 W at 1.87–2.24 Å, 1 Cu at 2.14 Å, 1 Er at 2.82 Å
   O: 1 W at 1.78 Å, 1 Er at 2.22 Å
   O: 2 W at 1.96–2.09 Å, 1 Er at 2.20 Å
2) P-1, 151.6 Å³ per formula unit, relative energy 1.1 kcal/mol
   Er: 6 O at 2.25–2.28 Å
   Cu: 2 O at 1.85 Å
   W: 6 O at 1.77–2.21 Å
   O: 1 W at 1.78 Å, 1 Er at 2.25 Å
   O: 1 W at 1.77 Å, 1 Er at 2.28 Å
   O: 1 Cu at 1.85 Å, 2 W at 1.86–2.21 Å
   O: 2 W at 1.96–2.11 Å, 1 Er at 2.25 Å